# Crystal structures (calculated, from a machine-learned potential, ±0.05 eV per atom)

Cu2Fe5P6O24
Space group P-1 (No. 2), 37 atoms in the conventional cell
Cell: a = 6.243 Å, b = 7.909 Å, c = 9.266 Å, α = 105.48 °, β = 107.86 °, γ = 101.01 °
Fe ×2 at 0.3857 0.4536 0.1181; neighbours 6 O at 1.85–2.10 Å
Fe ×2 at 0.0492 0.7211 0.5246; neighbours 6 O at 1.88–2.15 Å
Fe ×1 at 0.0000 0.0000 0.0000; neighbours 6 O at 2.01–2.24 Å
Cu ×2 at 0.7381 0.1932 0.7293; neighbours 5 O at 1.92–2.22 Å
P ×2 at 0.3990 0.2294 0.3726; neighbours 4 O at 1.51–1.55 Å
P ×2 at 0.2339 0.1457 0.7727; neighbours 4 O at 1.49–1.56 Å
P ×2 at 0.9068 0.4075 0.1679; neighbours 4 O at 1.49–1.55 Å
O ×2 at 0.1230 0.5359 0.1621; neighbours 1 P at 1.55 Å, 1 Fe at 1.99 Å, 1 Cu at 1.99 Å
O ×2 at 0.7913 0.0545 0.2923; neighbours 1 P at 1.49 Å, 1 Fe at 1.92 Å
O ×2 at 0.6356 0.2376 0.4940; neighbours 1 P at 1.53 Å, 1 Fe at 2.00 Å, 1 Cu at 2.22 Å
O ×2 at 0.2474 0.2746 0.4683; neighbours 1 P at 1.51 Å, 1 Fe at 1.88 Å
O ×2 at 0.9806 0.8090 0.3318; neighbours 1 P at 1.56 Å, 1 Cu at 2.01 Å, 1 Fe at 2.04 Å
O ×2 at 0.5578 0.6333 0.7110; neighbours 1 P at 1.52 Å, 1 Fe at 1.85 Å
O ×2 at 0.6891 0.4636 0.0847; neighbours 1 P at 1.55 Å, 2 Fe at 2.00–2.10 Å
O ×2 at 0.4649 0.2599 0.7736; neighbours 1 P at 1.55 Å, 1 Cu at 2.00 Å, 1 Fe at 2.10 Å
O ×2 at 0.7668 0.8020 0.0534; neighbours 1 P at 1.56 Å, 2 Fe at 2.03–2.19 Å
O ×2 at 0.8859 0.2129 0.0815; neighbours 1 P at 1.49 Å, 1 Fe at 2.01 Å
O ×2 at 0.9328 0.4506 0.3463; neighbours 1 P at 1.54 Å, 2 Fe at 2.03–2.15 Å
O ×2 at 0.2758 0.0379 0.2374; neighbours 1 P at 1.55 Å, 1 Cu at 1.92 Å, 1 Fe at 2.24 Å
Volume 400.7 Å³ per formula unit, formation energy -79.03 eV per formula unit

Ce2Ru3Ni
Space group R-3m (No. 166), 18 atoms in the conventional cell
Cell: a = 5.287 Å, c = 12.706 Å
Ce ×6 at 0.3333 0.6667 0.2907; neighbours 9 Ru at 3.07 Å, 3 Ni at 3.10 Å, 4 Ce at 3.15–3.24 Å
Ni ×3 at 0.0000 0.0000 0.0000; neighbours 6 Ru at 2.61 Å, 6 Ce at 3.10 Å
Ru ×9 at 0.8333 0.1667 0.1667; neighbours 2 Ni at 2.61 Å, 4 Ru at 2.64 Å, 6 Ce at 3.07 Å
Volume 102.5 Å³ per formula unit, formation energy -1.93 eV per formula unit
Same arrangement of atoms: Y2Mn3Fe, Tb2FeCo3, Gd2Fe3Al, Zr2CrAl3

Ce2ZnHg
Space group Fm-3m (No. 225), 16 atoms in the conventional cell
Cell: a = 7.514 Å
Ce ×8 at 0.2500 0.7500 0.2500; neighbours 4 Hg at 3.25 Å, 4 Zn at 3.25 Å, 6 Ce at 3.76 Å
Zn ×4 at 0.0000 0.5000 0.5000; neighbours 8 Ce at 3.25 Å
Hg ×4 at 0.5000 0.5000 0.5000; neighbours 8 Ce at 3.25 Å
Volume 106.1 Å³ per formula unit, formation energy -1.71 eV per formula unit
Same arrangement of atoms: Tm2CdTl, BeIr2Si, Ba2ZnGa, LiMg2In